Relaxed crystal structure (computed, ±5 kJ/mol per atom)

SmFe10Si2
Space group Fmmm (No. 69), 52 atoms in the conventional cell
Cell: a = 4.813 Å, b = 11.753 Å, c = 11.879 Å
Sm ×4 at 0.5000 0.0000 0.0000; neighbours 16 Fe at 3.01–3.20 Å, 4 Si at 3.17 Å, 2 Sm at 4.81 Å
Fe ×16 at 0.5000 0.3181 0.6784; neighbours 11 Fe at 2.34–2.95 Å, 2 Si at 2.56 Å, 1 Sm at 3.01 Å
Fe ×8 at 0.7500 0.5000 0.7500; neighbours 10 Fe at 2.41–2.60 Å, 2 Sm at 3.20 Å
Fe ×16 at 0.0000 0.1131 0.8878; neighbours 2 Si at 2.41 Å, 8 Fe at 2.43–2.66 Å, 2 Sm at 3.06 Å
Si ×8 at 0.2500 0.2500 0.0000; neighbours 2 Si at 2.41 Å, 8 Fe at 2.41–2.56 Å, 2 Sm at 3.17 Å
Volume 168.0 Å³ per formula unit, formation energy −133 kJ/mol